# Crystal structures (calculated, machine-learned potential, ±0.05 eV/atom)

K2OsO5
Space group P6_3/m (No. 176), 48 atoms in the conventional cell
Cell: a = 10.604 Å, c = 8.111 Å
K ×6 at 0.6923 0.0442 0.7500; neighbours 9 O at 2.54–3.54 Å
K ×2 at 0.0000 0.0000 0.5000; neighbours 12 O at 2.79–3.45 Å
K ×4 at 0.6667 0.3333 0.0054; neighbours 9 O at 2.70–2.97 Å
Os ×6 at 0.6891 0.0480 0.2500; neighbours 5 O at 1.77–1.80 Å
O ×6 at 0.8731 0.3441 0.7500; neighbours 1 Os at 1.78 Å, 4 K at 2.77–2.97 Å
O ×12 at 0.7706 0.1386 0.4370; neighbours 1 Os at 1.77 Å, 4 K at 2.70–3.45 Å
O ×6 at 0.9702 0.1645 0.7500; neighbours 1 Os at 1.80 Å, 4 K at 2.56–3.54 Å
O ×6 at 0.5800 0.1343 0.2500; neighbours 1 Os at 1.80 Å, 3 K at 2.54–2.70 Å
Volume 131.6 Å³ per formula unit, formation energy -1.387 eV/atom

Cd2V2O7
Space group C2/m (No. 12), 22 atoms in the conventional cell
Cell: a = 7.067 Å, b = 8.946 Å, c = 4.966 Å, β = 103.03 °
V ×4 at 0.2274 0.0000 0.4103; neighbours 4 O at 1.70–1.76 Å
Cd ×4 at 0.5000 0.1962 0.0000; neighbours 6 O at 2.23–2.37 Å
O ×8 at 0.7597 0.8433 0.7778; neighbours 1 V at 1.70 Å, 2 Cd at 2.23–2.37 Å
O ×2 at 0.5000 0.5000 0.5000; neighbours 2 V at 1.76 Å
O ×4 at 0.6050 0.0000 0.2857; neighbours 1 V at 1.70 Å, 2 Cd at 2.27 Å
Volume 153.0 Å³ per formula unit, formation energy -2.067 eV/atom

K2InAsCl6
Space group Fm-3m (No. 225), 40 atoms in the conventional cell
Cell: a = 10.613 Å
K ×8 at 0.2500 0.7500 0.2500; neighbours 12 Cl at 3.76 Å
In ×4 at 0.5000 0.0000 0.0000; neighbours 6 Cl at 2.82 Å
As ×4 at 0.0000 0.0000 0.0000; neighbours 6 Cl at 2.48 Å
Cl ×24 at 0.2341 0.0000 0.0000; neighbours 1 As at 2.48 Å, 1 In at 2.82 Å, 4 K at 3.76 Å
Volume 298.8 Å³ per formula unit, formation energy -1.330 eV/atom

HgH4C2S2O8F6
Space group P-1 (No. 2), 46 atoms in the conventional cell
Cell: a = 7.841 Å, b = 7.937 Å, c = 9.230 Å, α = 99.15 °, β = 99.35 °, γ = 96.22 °
Hg ×2 at 0.7121 0.7340 0.5077; neighbours 6 O at 2.11–2.63 Å
H ×2 at 0.4427 0.7707 0.3085; neighbours 1 O at 0.98 Å
H ×2 at 0.5686 0.9462 0.3376; neighbours 1 O at 0.98 Å
H ×2 at 0.8197 0.5301 0.6964; neighbours 1 O at 0.98 Å
H ×2 at 0.9847 0.6517 0.6771; neighbours 1 O at 0.98 Å
C ×2 at 0.5716 0.2811 0.0961; neighbours 3 F at 1.32 Å, 1 S at 1.83 Å
C ×2 at 0.0148 0.8686 0.1618; neighbours 3 F at 1.32 Å, 1 S at 1.83 Å
S ×2 at 0.6139 0.3038 0.2997; neighbours 3 O at 1.43–1.46 Å, 1 C at 1.83 Å
S ×2 at 0.0988 0.7938 0.3337; neighbours 3 O at 1.44–1.46 Å, 1 C at 1.83 Å
O ×2 at 0.5662 0.8209 0.3262; neighbours 2 H at 0.98 Å, 1 Hg at 2.12 Å
O ×2 at 0.8616 0.6483 0.6867; neighbours 2 H at 0.98 Å, 1 Hg at 2.11 Å
O ×2 at 0.7993 0.3116 0.3413; neighbours 1 S at 1.43 Å
O ×2 at 0.5120 0.1522 0.3293; neighbours 1 S at 1.46 Å, 1 Hg at 2.63 Å
O ×2 at 0.5430 0.4599 0.3502; neighbours 1 S at 1.45 Å, 1 Hg at 2.52 Å
O ×2 at 0.2306 0.6874 0.2930; neighbours 1 S at 1.46 Å
O ×2 at 0.9494 0.6927 0.3651; neighbours 1 S at 1.44 Å, 1 Hg at 2.47 Å
O ×2 at 0.1687 0.9501 0.4384; neighbours 1 S at 1.44 Å, 1 Hg at 2.52 Å
F ×2 at 0.6306 0.1413 0.0360; neighbours 1 C at 1.32 Å
F ×2 at 0.6531 0.4174 0.0572; neighbours 1 C at 1.33 Å
F ×2 at 0.4021 0.2686 0.0460; neighbours 1 C at 1.32 Å
F ×2 at 0.1377 0.9778 0.1296; neighbours 1 C at 1.33 Å
F ×2 at 0.9666 0.7372 0.0494; neighbours 1 C at 1.32 Å
F ×2 at 0.8790 0.9496 0.1818; neighbours 1 C at 1.33 Å
Volume 277.1 Å³ per formula unit, formation energy -1.359 eV/atom